Relaxed crystal structure (calculated, from a machine-learned potential, ±0.7 kcal/mol per atom)

Sn2P3O10
Space group C2/c (No. 15), 60 atoms in the conventional cell
Cell: a = 11.077 Å, b = 10.298 Å, c = 9.042 Å, β = 123.25 °
Sn ×8 at 0.3463 0.9799 0.9353
P ×4 at 0.5000 0.5625 0.7500
P ×8 at 0.6617 0.7251 0.6559
O ×8 at 0.3819 0.2226 0.5227
O ×8 at 0.8661 0.0161 0.1354
O ×8 at 0.5185 0.6559 0.6265
O ×8 at 0.7223 0.1226 0.7631
O ×8 at 0.6928 0.8475 0.7693
Volume 215.6 Å³ per formula unit, formation energy -713 kcal/mol